AAs in P6_3mc (No. 186): A = B, Al, Ga and In (computed, machine-learned potential, ±1.2 kcal/mol per atom)

| compound | a (Å) | c (Å) | formation energy (kcal/mol) |
| --- | --- | --- | --- |
| BAs | 3.354 | 5.556 | -7 |
| AlAs | 3.989 | 6.557 | -29 |
| GaAs | 3.981 | 6.567 | -21 |
| InAs | 4.268 | 7.011 | -15 |